# NaTh2P3O12 polymorphs (calculated, from a machine-learned potential, ±7 meV/atom)

A) Cc, 233.8 Å³ per formula unit, relative energy 0 meV/atom
   Na: 7 O at 2.37–3.04 Å
   Th: 9 O at 2.32–2.65 Å
   P: 4 O at 1.51–1.56 Å
   O: 1 P at 1.51–1.56 Å, 0 to 2 Na at 2.37–3.04 Å, 1 to 2 Th at 2.32–2.65 Å
B) C2/c, 232.1 Å³ per formula unit, relative energy 10 meV/atom
   Na: 6 O at 2.56–2.92 Å
   Th: 9 O at 2.32–2.60 Å
   P: 4 O at 1.51–1.56 Å
   O: 1 P at 1.51–1.56 Å, 1 to 2 Th at 2.32–2.60 Å, 0 to 1 Na at 2.56–2.92 Å

# ThNb4O12 polymorphs (±11 kJ/mol)

a) Pmmn, 234.6 Å³ per formula unit, relative energy 52.8 kJ/mol
   Th: 12 O at 2.23–3.30 Å
   Nb: 6 O at 1.86–2.12 Å
   O: 2 Nb at 1.86–2.12 Å, 0 to 2 Th at 2.23–3.30 Å

b) Cm, 236.8 Å³ per formula unit, relative energy 0.0 kJ/mol
   Th: 12 O at 2.34–3.18 Å
   Nb: 6 O at 1.78–2.25 Å
   O: 2 Nb at 1.78–2.25 Å, 0 to 4 Th at 2.34–3.18 Å

c) Pmm2, 235.5 Å³ per formula unit, relative energy 61.4 kJ/mol
   Th: 12 O at 2.25–3.29 Å
   Nb: 6 O at 1.87–2.11 Å
   O: 2 Nb at 1.87–2.11 Å, 0 to 2 Th at 2.25–3.29 Å

d) I4/mmm, 237.4 Å³ per formula unit, relative energy 98.0 kJ/mol
   Th: 12 O at 2.55–2.75 Å
   Nb: 6 O at 1.91–2.01 Å
   O: 2 Nb at 1.91–2.01 Å, 0 to 2 Th at 2.55–2.75 Å

# Crystal structure (±6 kJ/mol per atom)

ThFeNi4
Space group P-6m2 (No. 187), 6 atoms in the conventional cell
Cell: a = 4.981 Å, c = 3.962 Å
Th ×1 at 0.0000 0.0000 0.5000
Fe ×1 at 0.3333 0.6667 0.5000
Ni ×1 at 0.6667 0.3333 0.5000
Ni ×3 at 0.9991 0.4996 0.0000
Volume 85.1 Å³ per formula unit, formation energy -161 kJ/mol
Same arrangement of atoms: CeCo4Cu, SmCo4Cu, ThFeCo4

# Lowest-energy products of mixtures of solids, 0 K

ThO2 + TiO2: no products of lower energy found
Nb2O5 + Sn: no products of lower energy found
PdF2 + HgF2: no products of lower energy found
3 P2Se5 + 10 Lu ⟶ 6 P + 5 Lu2Se3   -52.19 ± 1.2 eV
CoBr2 + Cr ⟶ Co + CrBr2   -0.90 ± 0.08 eV
EuCl2 + Mo: no products of lower energy found
ZrSe2 + CaSe: no products of lower energy found
BeCl2 + CaCl2: no products of lower energy found
5 In2S3 + 6 Np ⟶ 4 In + 6 InS + 3 Np2S3   -20.35 ± 3 eV
DyN + PrN: no products of lower energy found